Relaxed crystal structures (computed, ±0.03 eV/atom)

### Sb3O2F5
Space group P2_1/c (No. 14), 40 atoms in the conventional cell
Cell: a = 7.258 Å, b = 4.711 Å, c = 18.916 Å, β = 97.04 °
Sb ×4 at 0.5703 0.1817 0.1066; neighbours 2 F at 1.95–2.01 Å, 2 O at 2.01–2.30 Å
Sb ×4 at 0.8981 0.1192 0.4070; neighbours 2 F at 1.94–1.95 Å, 1 O at 2.02 Å
Sb ×4 at 0.2812 0.2841 0.2427; neighbours 3 O at 2.00–2.33 Å, 1 F at 2.02 Å
O ×4 at 0.3230 0.0836 0.6450; neighbours 3 Sb at 2.01–2.30 Å
O ×4 at 0.4535 0.9269 0.7922; neighbours 3 Sb at 2.00–2.33 Å
F ×4 at 0.8993 0.1122 0.2724; neighbours 1 Sb at 2.02 Å
F ×4 at 0.1734 0.0770 0.5096; neighbours 1 Sb at 1.95 Å
F ×4 at 0.6153 0.0846 0.9377; neighbours 1 Sb at 1.95 Å
F ×4 at 0.2711 0.1680 0.8833; neighbours 1 Sb at 2.01 Å
F ×4 at 0.9619 0.2142 0.6137; neighbours 1 Sb at 1.94 Å
Volume 160.5 Å³ per formula unit, formation energy -2.100 eV/atom

### SbO2F
Space group Cc (No. 9), 16 atoms in the conventional cell
Cell: a = 8.501 Å, b = 5.104 Å, c = 5.415 Å, β = 124.40 °
Sb ×4 at 0.0293 0.2181 0.8498; neighbours 4 O at 1.89 Å, 2 F at 2.06–2.10 Å
O ×4 at 0.7896 0.3837 0.5853; neighbours 2 Sb at 1.90 Å
O ×4 at 0.4610 0.4186 0.6016; neighbours 2 Sb at 1.89 Å
F ×4 at 0.0989 0.4436 0.5997; neighbours 2 Sb at 2.06–2.10 Å
Volume 48.5 Å³ per formula unit, formation energy -1.732 eV/atom

### SbOF
Space group P2_1/c (No. 14), 12 atoms in the conventional cell
Cell: a = 5.643 Å, b = 6.515 Å, c = 5.203 Å, β = 98.43 °
Sb ×4 at 0.7698 0.4803 0.8019; neighbours 2 O at 2.00 Å, 1 F at 2.02 Å
O ×4 at 0.9268 0.1438 0.6366; neighbours 2 Sb at 2.00 Å
F ×4 at 0.6181 0.8211 0.5278; neighbours 1 Sb at 2.02 Å
Volume 47.3 Å³ per formula unit, formation energy -1.856 eV/atom

### SbOF
Space group P4/nmm (No. 129), 6 atoms in the conventional cell, origin choice 2
Cell: a = 3.857 Å, c = 5.620 Å
Sb ×2 at 0.7500 0.7500 0.7133; neighbours 4 O at 2.27 Å
O ×2 at 0.7500 0.2500 0.5000; neighbours 4 Sb at 2.27 Å
F ×2 at 0.7500 0.2500 0.0000
Volume 41.8 Å³ per formula unit, formation energy -1.657 eV/atom

### Sb3O4F
Space group C2/c (No. 15), 32 atoms in the conventional cell
Cell: a = 17.984 Å, b = 5.171 Å, c = 5.567 Å, β = 103.79 °
Sb ×8 at 0.6604 0.7099 0.2919; neighbours 3 O at 1.95–2.04 Å
Sb ×4 at 0.0000 0.6929 0.2500; neighbours 4 O at 2.04–2.25 Å
O ×8 at 0.5640 0.9157 0.1348; neighbours 3 Sb at 2.04–2.25 Å
O ×8 at 0.6142 0.5495 0.5469; neighbours 2 Sb at 1.95–1.99 Å
F ×4 at 0.7500 0.2500 0.5000
Volume 125.7 Å³ per formula unit, formation energy -1.566 eV/atom

### SbOF
Space group P2_1/c (No. 14), 36 atoms in the conventional cell
Cell: a = 6.800 Å, b = 9.966 Å, c = 9.392 Å, β = 103.65 °
Sb ×4 at 0.7520 0.5231 0.3973; neighbours 4 O at 1.94–2.26 Å
Sb ×4 at 0.4638 0.1993 0.4604; neighbours 2 O at 1.93–1.98 Å, 1 F at 1.95 Å
Sb ×4 at 0.9325 0.1369 0.2923; neighbours 2 F at 1.93–2.12 Å, 2 O at 1.97–2.14 Å
O ×4 at 0.0436 0.5530 0.3933; neighbours 3 Sb at 1.97–2.26 Å
O ×4 at 0.2472 0.3111 0.4943; neighbours 2 Sb at 1.93 Å
O ×4 at 0.7511 0.6256 0.2011; neighbours 3 Sb at 1.98–2.14 Å
F ×4 at 0.5892 0.9329 0.4008; neighbours 1 Sb at 1.95 Å
F ×4 at 0.0794 0.8160 0.2876; neighbours 1 Sb at 1.93 Å
F ×4 at 0.3764 0.6429 0.3210; neighbours 1 Sb at 2.12 Å
Volume 51.5 Å³ per formula unit, formation energy -1.898 eV/atom

### Sb4O5F2
Space group P1 (No. 1), 22 atoms in the conventional cell
Cell: a = 4.818 Å, b = 5.861 Å, c = 13.340 Å, α = 84.88 °, β = 89.97 °, γ = 89.78 °
Sb ×1 at 0.0842 0.2356 0.1963; neighbours 3 O at 1.95–2.27 Å, 1 F at 2.06 Å
Sb ×1 at 0.7236 0.1884 0.4462; neighbours 4 O at 1.92–2.26 Å
Sb ×1 at 0.4130 0.2339 0.6967; neighbours 3 O at 1.95–2.27 Å, 1 F at 2.05 Å
Sb ×1 at 0.7748 0.1882 0.9459; neighbours 4 O at 1.92–2.26 Å
Sb ×1 at 0.2386 0.8141 0.0576; neighbours 4 O at 1.94–2.21 Å
Sb ×1 at 0.6131 0.7529 0.2967; neighbours 3 O at 1.96–2.29 Å, 1 F at 2.03 Å
Sb ×1 at 0.2631 0.8136 0.5573; neighbours 4 O at 1.94–2.20 Å
Sb ×1 at 0.8896 0.7511 0.7972; neighbours 3 O at 1.96–2.29 Å, 1 F at 2.03 Å
O ×1 at 0.9391 0.0308 0.0949; neighbours 3 Sb at 2.01–2.26 Å
O ×1 at 0.0818 0.0873 0.4956; neighbours 2 Sb at 1.92–1.94 Å
O ×1 at 0.8289 0.1001 0.2983; neighbours 3 Sb at 1.95–2.29 Å
O ×1 at 0.5605 0.0300 0.5950; neighbours 3 Sb at 2.01–2.26 Å
O ×1 at 0.4176 0.0873 0.9955; neighbours 2 Sb at 1.92–1.94 Å
O ×1 at 0.6700 0.0984 0.7983; neighbours 3 Sb at 1.95–2.29 Å
O ×1 at 0.3441 0.9099 0.2045; neighbours 3 Sb at 1.96–2.27 Å
O ×1 at 0.5451 0.8847 0.4282; neighbours 3 Sb at 2.00–2.20 Å
O ×1 at 0.1572 0.9077 0.7047; neighbours 3 Sb at 1.96–2.27 Å
O ×1 at 0.9563 0.8843 0.9283; neighbours 3 Sb at 2.00–2.21 Å
F ×1 at 0.7760 0.4437 0.1323; neighbours 1 Sb at 2.06 Å
F ×1 at 0.2869 0.5582 0.3483; neighbours 1 Sb at 2.03 Å
F ×1 at 0.7188 0.4430 0.6330; neighbours 1 Sb at 2.05 Å
F ×1 at 0.2176 0.5567 0.8491; neighbours 1 Sb at 2.03 Å
Volume 187.6 Å³ per formula unit, formation energy -1.678 eV/atom

### SbO2F6
Space group Ia-3 (No. 206), 72 atoms in the conventional cell
Cell: a = 9.900 Å
Sb ×8 at 0.5000 0.5000 0.5000; neighbours 6 F at 1.88 Å
O ×16 at 0.8100 0.8100 0.8100
F ×48 at 0.6118 0.6409 0.4378; neighbours 1 Sb at 1.88 Å
Volume 121.3 Å³ per formula unit, formation energy -1.096 eV/atom